# Relaxed crystal structures (calculated, machine-learned potential, ±0.03 eV per atom)

HoCrO3
Space group Pnma (No. 62), 20 atoms in the conventional cell
Cell: a = 5.522 Å, b = 7.507 Å, c = 5.215 Å
Ho ×4 at 0.5690 0.2500 0.0189
Cr ×4 at 0.5000 0.0000 0.5000
O ×4 at 0.9623 0.2500 0.8914
O ×8 at 0.8029 0.0554 0.3080
Volume 54.0 Å³ per formula unit, formation energy -16.01 eV per formula unit

Ho2CrSbO7
Space group Imma (No. 74), 44 atoms in the conventional cell
Cell: a = 7.139 Å, b = 7.214 Å, c = 10.095 Å
Ho ×4 at 0.2500 0.7500 0.2500
Ho ×4 at 0.5000 0.0000 0.0000
Cr ×4 at 0.2500 0.7500 0.7500
Sb ×4 at 0.5000 0.0000 0.5000
O ×4 at 0.5000 0.2500 0.8724
O ×4 at 0.5000 0.2500 0.1602
O ×4 at 0.0000 0.7500 0.0800
O ×16 at 0.7042 0.0379 0.3738
Volume 130.0 Å³ per formula unit, formation energy -32.46 eV per formula unit

# Relaxed crystal structures (±0.05 eV per atom)

### HoCr2Si2
Space group I4/mmm (No. 139), 10 atoms in the conventional cell
Cell: a = 3.859 Å, c = 10.672 Å
Ho ×2; neighbours 8 Si at 2.98 Å, 8 Cr at 3.29 Å, 4 Ho at 3.86 Å
Cr ×4; neighbours 4 Si at 2.42 Å, 4 Cr at 2.73 Å, 4 Ho at 3.29 Å
Si ×4; neighbours 1 Si at 2.41 Å, 4 Cr at 2.42 Å, 4 Ho at 2.98 Å
Volume 79.5 Å³ per formula unit, formation energy -2.41 eV per formula unit
Same arrangement of atoms: CaZn2Al2

---

### KCrIO6
Space group P2_1/c (No. 14), 36 atoms in the conventional cell
Cell: a = 9.078 Å, b = 4.622 Å, c = 14.128 Å, β = 106.96 °
K ×4; neighbours 10 O at 2.73–3.43 Å
Cr ×4; neighbours 4 O at 1.61–1.83 Å
I ×4; neighbours 3 O at 1.77–1.88 Å
O ×4; neighbours 1 Cr at 1.62 Å, 1 K at 2.80 Å
O ×4; neighbours 1 I at 1.77 Å, 3 K at 2.74–3.43 Å
O ×4; neighbours 1 Cr at 1.61 Å, 2 K at 2.73–2.81 Å
O ×4; neighbours 1 Cr at 1.83 Å, 1 I at 1.88 Å
O ×4; neighbours 1 I at 1.80 Å, 1 K at 3.16 Å
O ×4; neighbours 1 Cr at 1.61 Å, 3 K at 2.75–2.99 Å
Volume 141.8 Å³ per formula unit, formation energy -11.63 eV per formula unit